Relaxed crystal structures (calculated, from a machine-learned potential, ±0.05 eV/atom)

### Sr6Mg2La4Ru3O20
Space group C2/m (No. 12), 70 atoms in the conventional cell
Cell: a = 13.034 Å, b = 3.923 Å, c = 20.729 Å, β = 98.53 °
Sr ×4 at 0.3104 0.5000 0.4400; neighbours 7 O at 2.35–2.86 Å
Sr ×4 at 0.4368 0.5000 0.6202; neighbours 7 O at 2.41–2.74 Å
Sr ×4 at 0.2278 0.0000 0.8354; neighbours 6 O at 2.28–2.80 Å
La ×4 at 0.1296 0.5000 0.9834; neighbours 7 O at 2.30–3.09 Å
La ×4 at 0.0140 0.5000 0.2255; neighbours 7 O at 2.37–2.98 Å
Mg ×4 at 0.0483 0.0000 0.0966; neighbours 4 O at 1.88–2.03 Å
Ru ×4 at 0.2913 0.0000 0.3006; neighbours 6 O at 1.91–2.09 Å
Ru ×2 at 0.0000 0.5000 0.5000; neighbours 4 O at 1.94–1.96 Å
O ×4 at 0.4516 0.0000 0.3297; neighbours 1 Ru at 2.09 Å, 1 La at 2.42 Å, 2 Sr at 2.57 Å
O ×4 at 0.3625 0.5000 0.7370; neighbours 1 Ru at 2.04 Å, 2 La at 2.58 Å, 1 Sr at 2.74 Å
O ×2 at 0.5000 0.5000 0.0000; neighbours 2 Mg at 2.01 Å, 4 La at 2.64 Å
O ×4 at 0.2494 0.0000 0.3850; neighbours 1 Ru at 1.91 Å, 3 Sr at 2.35–2.41 Å
O ×4 at 0.3683 0.0000 0.5326; neighbours 1 Ru at 1.94 Å, 5 Sr at 2.48–2.77 Å
O ×4 at 0.1695 0.5000 0.7872; neighbours 1 Ru at 1.96 Å, 2 Sr at 2.28 Å, 1 La at 2.37 Å
O ×4 at 0.2097 0.0000 0.9537; neighbours 3 La at 2.30–2.35 Å, 1 Sr at 2.50 Å
O ×4 at 0.4602 0.5000 0.1608; neighbours 1 Mg at 1.88 Å, 2 La at 2.42 Å, 1 Sr at 2.46 Å
O ×4 at 0.2932 0.5000 0.3008; neighbours 2 Ru at 1.96 Å, 2 Sr at 2.80–2.86 Å
O ×2 at 0.0000 0.0000 0.5000; neighbours 2 Ru at 1.96 Å, 4 Sr at 2.60–2.74 Å
O ×4 at 0.4103 0.0000 0.9032; neighbours 2 Mg at 2.03 Å, 3 La at 2.48–3.09 Å, 1 Sr at 2.58 Å
Volume 524.1 Å³ per formula unit, formation energy -2.627 eV/atom

### CoZn3
Space group I4/mmm (No. 139), 8 atoms in the conventional cell
Cell: a = 3.616 Å, c = 7.934 Å
Zn ×4 at 0.0000 0.5000 0.2500; neighbours 8 Zn at 2.56–2.68 Å, 4 Co at 2.68 Å
Zn ×2 at 0.5000 0.5000 0.0000; neighbours 4 Co at 2.56 Å, 8 Zn at 2.68 Å
Co ×2 at 0.5000 0.5000 0.5000; neighbours 12 Zn at 2.56–2.68 Å
Volume 51.9 Å³ per formula unit, formation energy -0.051 eV/atom

### Er2CN2O2
Space group P-3m1 (No. 164), 7 atoms in the conventional cell
Cell: a = 3.667 Å, c = 8.099 Å
Er ×2 at 0.3333 0.6667 0.8224; neighbours 4 O at 2.20–2.27 Å, 3 N at 2.53 Å
C ×1 at 0.0000 0.0000 0.5000; neighbours 2 N at 1.23 Å
N ×2 at 0.0000 0.0000 0.6517; neighbours 1 C at 1.23 Å, 3 Er at 2.53 Å
O ×2 at 0.6667 0.3333 0.8970; neighbours 4 Er at 2.20–2.27 Å
Volume 94.3 Å³ per formula unit, formation energy -2.367 eV/atom

### NaMg6CoO8
Space group P4/mmm (No. 123), 16 atoms in the conventional cell
Cell: a = 4.191 Å, c = 8.484 Å
Na ×1 at 0.0000 0.0000 0.0000; neighbours 6 O at 2.10–2.24 Å
Mg ×1 at 0.5000 0.5000 0.5000; neighbours 6 O at 2.10–2.20 Å
Mg ×1 at 0.0000 0.0000 0.5000; neighbours 6 O at 2.01–2.10 Å
Mg ×4 at 0.5000 0.0000 0.2495; neighbours 6 O at 2.10–2.13 Å
Co ×1 at 0.5000 0.5000 0.0000; neighbours 6 O at 2.04–2.10 Å
O ×2 at 0.5000 0.5000 0.2402; neighbours 1 Co at 2.04 Å, 5 Mg at 2.10–2.20 Å
O ×2 at 0.0000 0.0000 0.2637; neighbours 5 Mg at 2.01–2.10 Å, 1 Na at 2.24 Å
O ×2 at 0.5000 0.0000 0.0000; neighbours 2 Co at 2.10 Å, 2 Na at 2.10 Å, 2 Mg at 2.12 Å
O ×2 at 0.5000 0.0000 0.5000; neighbours 6 Mg at 2.10–2.13 Å
Volume 149.0 Å³ per formula unit, formation energy -2.614 eV/atom

Relaxed crystal structures (±0.03 eV per atom)

### BaSrCe4O12
Space group Amm2 (No. 38), 36 atoms in the conventional cell
Cell: a = 9.061 Å, b = 9.114 Å, c = 8.120 Å
Ba ×2 at 0.5000 0.0000 0.4354; neighbours 10 O at 2.69–3.23 Å
Sr ×2 at 0.0000 0.0000 0.0532; neighbours 6 O at 2.43–2.64 Å
Ce ×8 at 0.2318 0.7778 0.7510; neighbours 6 O at 2.14–2.57 Å
O ×8 at 0.2847 0.8033 0.4961; neighbours 2 Ce at 2.14–2.18 Å, 1 Ba at 2.69 Å
O ×4 at 0.2571 0.0000 0.2072; neighbours 2 Ce at 2.57 Å, 1 Sr at 2.64 Å, 1 Ba at 2.88 Å
O ×4 at 0.1893 0.0000 0.8304; neighbours 2 Ce at 2.16 Å, 1 Sr at 2.49 Å
O ×4 at 0.5000 0.7792 0.7457; neighbours 2 Ce at 2.43 Å, 2 Ba at 2.97–3.23 Å
O ×4 at 0.0000 0.2192 0.2233; neighbours 2 Ce at 2.18 Å, 1 Sr at 2.43 Å
Volume 335.3 Å³ per formula unit, formation energy -49.90 eV per formula unit

### Li3Mn2P3O12
Space group Cc (No. 9), 160 atoms in the conventional cell
Cell: a = 16.177 Å, b = 8.350 Å, c = 16.143 Å, β = 119.64 °
Li ×4 at 0.2953 0.3696 0.1612; neighbours 4 O at 1.95–2.12 Å
Li ×4 at 0.1900 0.3418 0.5890; neighbours 3 O at 1.96–2.01 Å
Li ×4 at 0.9937 0.5644 0.2488; neighbours 4 O at 1.89–2.30 Å
Li ×4 at 0.3087 0.8542 0.9166; neighbours 3 O at 1.95–2.00 Å
Li ×4 at 0.2044 0.8670 0.3387; neighbours 4 O at 1.95–2.15 Å
Li ×4 at 0.4921 0.5008 0.9114; neighbours 3 O at 1.89–2.01 Å
Mn ×4 at 0.2643 0.5001 0.9777; neighbours 6 O at 1.88–2.34 Å
Mn ×4 at 0.0888 0.6958 0.6669; neighbours 5 O at 1.88–2.02 Å
Mn ×4 at 0.4104 0.1943 0.8366; neighbours 5 O at 1.86–2.12 Å
Mn ×4 at 0.2369 0.9935 0.5288; neighbours 6 O at 1.89–2.27 Å
P ×4 at 0.8860 0.2435 0.1347; neighbours 4 O at 1.52–1.54 Å
P ×4 at 0.2666 0.4923 0.8119; neighbours 4 O at 1.51–1.57 Å
P ×4 at 0.0982 0.6976 0.4741; neighbours 4 O at 1.50–1.56 Å
P ×4 at 0.8989 0.7043 0.0289; neighbours 4 O at 1.49–1.57 Å
P ×4 at 0.2391 0.9816 0.6951; neighbours 4 O at 1.50–1.57 Å
P ×4 at 0.1152 0.2421 0.3698; neighbours 4 O at 1.51–1.54 Å
O ×4 at 0.2058 0.4344 0.2105; neighbours 1 P at 1.56 Å, 1 Mn at 1.99 Å, 1 Li at 2.04 Å
O ×4 at 0.2947 0.3777 0.3915; neighbours 1 P at 1.57 Å, 1 Li at 1.97 Å, 1 Mn at 1.97 Å
O ×4 at 0.4754 0.3081 0.6338; neighbours 1 P at 1.52 Å, 1 Mn at 1.89 Å
O ×4 at 0.6674 0.1502 0.9583; neighbours 1 P at 1.54 Å, 1 Mn at 1.91 Å, 1 Li at 1.96 Å
O ×4 at 0.2013 0.3704 0.0261; neighbours 1 P at 1.56 Å, 1 Mn at 1.90 Å, 1 Li at 1.95 Å
O ×4 at 0.5943 0.1515 0.7844; neighbours 1 P at 1.53 Å, 1 Mn at 1.89 Å, 1 Li at 2.30 Å
O ×4 at 0.8247 0.0995 0.1262; neighbours 1 P at 1.52 Å, 2 Li at 2.01–2.12 Å, 1 Mn at 2.25 Å
O ×4 at 0.2133 0.3651 0.8337; neighbours 1 P at 1.51 Å, 1 Li at 1.95 Å, 1 Mn at 2.34 Å
O ×4 at 0.0548 0.6650 0.5385; neighbours 1 P at 1.54 Å, 1 Mn at 1.88 Å
O ×4 at 0.1560 0.9095 0.6987; neighbours 1 P at 1.50 Å, 1 Mn at 2.02 Å
O ×4 at 0.0350 0.6332 0.3761; neighbours 1 P at 1.50 Å, 1 Li at 1.91 Å
O ×4 at 0.8787 0.8841 0.0310; neighbours 1 P at 1.54 Å, 1 Mn at 1.88 Å
O ×4 at 0.1130 0.8819 0.4718; neighbours 1 P at 1.56 Å, 1 Li at 1.96 Å, 1 Mn at 1.98 Å
O ×4 at 0.9615 0.6353 0.1254; neighbours 1 P at 1.49 Å, 1 Li at 1.89 Å
O ×4 at 0.3588 0.4328 0.8179; neighbours 1 P at 1.53 Å, 1 Li at 2.01 Å, 1 Mn at 2.12 Å
O ×4 at 0.4439 0.1794 0.9647; neighbours 1 P at 1.55 Å, 1 Mn at 1.86 Å
O ×4 at 0.1740 0.0950 0.3797; neighbours 1 P at 1.51 Å, 2 Li at 2.00–2.15 Å, 1 Mn at 2.26 Å
O ×4 at 0.2957 0.8643 0.6704; neighbours 1 P at 1.52 Å, 1 Li at 1.96 Å, 1 Mn at 2.27 Å
O ×4 at 0.4063 0.1502 0.7209; neighbours 1 P at 1.54 Å, 1 Mn at 1.87 Å, 1 Li at 2.19 Å
O ×4 at 0.2975 0.8747 0.4745; neighbours 1 P at 1.57 Å, 1 Mn at 1.89 Å, 1 Li at 1.95 Å
O ×4 at 0.3307 0.1480 0.5468; neighbours 1 P at 1.54 Å, 1 Mn at 1.90 Å, 1 Li at 1.95 Å
O ×4 at 0.5245 0.3120 0.8700; neighbours 1 P at 1.54 Å, 1 Li at 1.89 Å, 1 Mn at 1.92 Å
O ×4 at 0.2049 0.8893 0.1138; neighbours 1 P at 1.57 Å, 1 Mn at 1.95 Å, 1 Li at 1.96 Å
O ×4 at 0.2993 0.9370 0.2952; neighbours 1 P at 1.57 Å, 1 Mn at 1.92 Å, 1 Li at 2.06 Å
Volume 236.9 Å³ per formula unit, formation energy -48.50 eV per formula unit

### Na4MgHf3P6O24
Space group P1 (No. 1), 114 atoms in the conventional cell
Cell: a = 8.828 Å, b = 8.835 Å, c = 22.187 Å, α = 90.11 °, β = 90.05 °, γ = 119.93 °
Na: neighbours 6 to 8 O at 2.26–2.99 Å
Hf: neighbours 6 O at 1.99–2.13 Å
Mg: neighbours 6 O at 1.97–2.26 Å
P: neighbours 4 O at 1.49–1.57 Å
O: neighbours 1 P at 1.49–1.57 Å, 0 to 1 Mg at 1.97–2.26 Å, 0 to 3 Na at 2.26–2.99 Å, 0 to 1 Hf at 1.99–2.13 Å
Volume 499.9 Å³ per formula unit, formation energy -112.83 eV per formula unit